Crystal structure (calculated, machine-learned potential, ±1.2 kcal/mol per atom)

HfNiAl
Space group P-62m (No. 189), 9 atoms in the conventional cell
Cell: a = 6.844 Å, c = 3.435 Å
Hf ×3 at 0.4082 0.4082 0.5000; neighbours 5 Ni at 2.69–2.79 Å, 6 Al at 2.90–2.98 Å, 6 Hf at 3.44–3.59 Å
Al ×3 at 0.7491 0.7491 0.0000; neighbours 4 Ni at 2.43–2.61 Å, 6 Hf at 2.90–2.98 Å, 2 Al at 2.97 Å
Ni ×2 at 0.6667 0.3333 0.0000; neighbours 3 Al at 2.61 Å, 6 Hf at 2.69 Å
Ni ×1 at 0.0000 0.0000 0.5000; neighbours 6 Al at 2.43 Å, 3 Hf at 2.79 Å
Volume 46.4 Å³ per formula unit, formation energy -46 kcal/mol

HfPdAl
Space group Amm2 (No. 38), 24 atoms in the conventional cell
Cell: a = 8.334 Å, b = 5.294 Å, c = 9.026 Å
Hf ×4 at 0.8019 0.0000 0.6678
Hf ×4 at 0.6826 0.0000 0.3349
Al ×4 at 0.7456 0.0000 0.0036
Al ×4 at 0.0000 0.7579 0.4098
Pd ×2 at 0.0000 0.0000 0.1657
Pd ×4 at 0.5000 0.2471 0.5847
Pd ×2 at 0.5000 0.0000 0.8323
Volume 49.8 Å³ per formula unit, formation energy -48 kcal/mol